# Relaxed crystal structure (calculated, machine-learned potential, ±0.05 eV per atom)

IrSn2
Space group Fm-3m (No. 225), 12 atoms in the conventional cell
Cell: a = 6.309 Å
Sn ×8 at 0.7500 0.2500 0.2500; neighbours 4 Ir at 2.73 Å, 6 Sn at 3.15 Å
Ir ×4 at 0.5000 0.0000 0.5000; neighbours 8 Sn at 2.73 Å
Volume 62.8 Å³ per formula unit, formation energy −0.94 eV per formula unit
Same arrangement of atoms: Sr2Ir, PtIn2, Na2C, Rh2As

* * *

# Relaxed crystal structures

Co5CuO8
Space group R-3m (No. 166), 42 atoms in the conventional cell
Cell: a = 5.700 Å, c = 14.112 Å
Co ×6 at 0.0000 0.0000 0.1242
Co ×9 at 0.5000 0.5000 0.0000
Cu ×3 at 0.6667 0.3333 0.8333
O ×6 at 0.6667 0.3333 0.0702
O ×18 at 0.8186 0.6372 0.9248
Volume 132.4 Å³ per formula unit, formation energy -17.05 eV per formula unit

MnH28C12N8Br2O2
Space group Pna2_1 (No. 33), 212 atoms in the conventional cell
Cell: a = 21.738 Å, b = 7.234 Å, c = 11.824 Å
Mn ×4 at 0.1183 0.4899 0.6413
H ×4 at 0.0343 0.2003 0.6662
H ×4 at 0.0514 0.2504 0.7939
H ×4 at 0.2055 0.7765 0.6123
H ×4 at 0.1998 0.6788 0.4915
H ×4 at 0.1830 0.1065 0.5676
H ×4 at 0.1522 0.0630 0.7042
H ×4 at 0.2762 0.4950 0.6577
H ×4 at 0.2553 0.3521 0.5411
H ×4 at 0.1799 0.2556 0.8590
H ×4 at 0.2336 0.4374 0.8398
H ×4 at 0.2909 0.0420 0.5321
H ×4 at 0.3365 0.9497 0.6446
H ×4 at 0.3640 0.1351 0.7983
H ×4 at 0.3389 0.3703 0.8066
H ×4 at 0.2135 0.9388 0.8481
H ×4 at 0.2929 0.8904 0.8242
H ×4 at 0.9999 0.5404 0.4475
H ×4 at 0.0544 0.7181 0.4212
H ×4 at 0.9860 0.6373 0.7472
H ×4 at 0.9614 0.4928 0.6339
H ×4 at 0.0869 0.9156 0.5702
H ×4 at 0.0592 0.8796 0.7101
H ×4 at 0.8960 0.6168 0.4887
H ×4 at 0.8731 0.8539 0.4971
H ×4 at 0.9052 0.0425 0.6460
H ×4 at 0.9538 0.9505 0.7541
H ×4 at 0.9443 0.0918 0.4598
H ×4 at 0.0225 0.0389 0.4307
C ×4 at 0.1929 0.1073 0.6578
C ×4 at 0.2644 0.3547 0.6318
C ×4 at 0.2213 0.2976 0.8141
C ×4 at 0.2989 0.0433 0.6232
C ×4 at 0.3266 0.2308 0.7790
C ×4 at 0.2550 0.9834 0.8043
C ×4 at 0.0140 0.6799 0.4705
C ×4 at 0.9749 0.6329 0.6574
C ×4 at 0.0472 0.8753 0.6208
C ×4 at 0.9102 0.7554 0.5137
C ×4 at 0.9427 0.9467 0.6642
C ×4 at 0.9819 0.9968 0.4780
Br ×4 at 0.1091 0.3150 0.4460
Br ×4 at 0.1254 0.6605 0.8385
N ×4 at 0.2074 0.2993 0.6916
N ×4 at 0.2431 0.9790 0.6821
N ×4 at 0.3158 0.2313 0.6570
N ×4 at 0.2717 0.1710 0.8424
N ×4 at 0.0308 0.6826 0.5918
N ×4 at 0.9637 0.8087 0.4446
N ×4 at 0.9239 0.7591 0.6345
N ×4 at 0.9970 0.0054 0.5989
O ×4 at 0.0576 0.2870 0.7144
O ×4 at 0.1804 0.6912 0.5665
Volume 464.8 Å³ per formula unit, formation energy -12.88 eV per formula unit

HoAuSn
Space group F-43m (No. 216), 12 atoms in the conventional cell
Cell: a = 6.604 Å
Ho ×4 at 0.0000 0.0000 0.0000
Sn ×4 at 0.0000 0.0000 0.5000
Au ×4 at 0.2500 0.2500 0.7500
Volume 72.0 Å³ per formula unit, formation energy -2.79 eV per formula unit

Gd11Ni4In9
Space group Cmmm (No. 65), 48 atoms in the conventional cell
Cell: a = 14.446 Å, b = 21.682 Å, c = 3.619 Å
Gd ×8 at 0.2448 0.8295 0.0000
Gd ×4 at 0.5000 0.3410 0.0000
Gd ×4 at 0.5000 0.1257 0.0000
Gd ×4 at 0.3123 0.0000 0.0000
Gd ×2 at 0.5000 0.5000 0.0000
In ×8 at 0.6030 0.2353 0.5000
In ×8 at 0.1503 0.9301 0.5000
In ×2 at 0.5000 0.0000 0.5000
Ni ×8 at 0.3474 0.8983 0.5000
Volume 566.8 Å³ per formula unit, formation energy -14.67 eV per formula unit

Li2HfO3
Space group Cmmm (No. 65), 12 atoms in the conventional cell
Cell: a = 4.165 Å, b = 9.489 Å, c = 3.190 Å
Li ×4 at 0.5000 0.8426 0.0000
Hf ×2 at 0.0000 0.0000 0.5000
O ×4 at 0.5000 0.6415 0.0000
O ×2 at 0.5000 0.0000 0.5000
Volume 63.0 Å³ per formula unit, formation energy -18.46 eV per formula unit

CrZn3Te4
Space group P-43m (No. 215), 8 atoms in the conventional cell
Cell: a = 6.130 Å
Zn ×3 at 0.5000 0.5000 0.0000
Cr ×1 at 0.0000 0.0000 0.0000
Te ×4 at 0.7463 0.7463 0.2537
Volume 230.3 Å³ per formula unit, formation energy -3.31 eV per formula unit

Ba3Si5O13
Space group P2_1/c (No. 14), 84 atoms in the conventional cell
Cell: a = 20.124 Å, b = 4.682 Å, c = 13.807 Å, β = 98.78 °
Ba ×4 at 0.9076 0.7500 0.9353
Ba ×4 at 0.7264 0.2920 0.7941
Ba ×4 at 0.5514 0.7259 0.6565
Si ×4 at 0.9834 0.8252 0.6823
Si ×4 at 0.8255 0.8272 0.6656
Si ×4 at 0.7860 0.3240 0.5383
Si ×4 at 0.6363 0.2031 0.5211
Si ×4 at 0.5929 0.7022 0.3930
O ×4 at 0.0015 0.1570 0.7130
O ×4 at 0.0213 0.7365 0.5952
O ×4 at 0.9029 0.8034 0.6452
O ×4 at 0.8117 0.7415 0.7712
O ×4 at 0.8016 0.1585 0.6439
O ×4 at 0.7097 0.2464 0.4869
O ×4 at 0.7844 0.6568 0.5720
O ×4 at 0.8341 0.2609 0.4609
O ×4 at 0.6339 0.2757 0.6320
O ×4 at 0.5193 0.7176 0.8388
O ×4 at 0.6486 0.7773 0.8222
O ×4 at 0.5844 0.1227 0.9386
O ×4 at 0.6135 0.6264 0.9981
Volume 321.4 Å³ per formula unit, formation energy -70.05 eV per formula unit

CaTi2S4
Space group P2/m (No. 10), 7 atoms in the conventional cell
Cell: a = 5.958 Å, b = 3.554 Å, c = 6.840 Å, β = 107.37 °
Ca ×1 at 0.5000 0.0000 0.5000
Ti ×1 at 0.0000 0.0000 0.0000
Ti ×1 at 0.5000 0.5000 0.0000
S ×2 at 0.7648 0.5000 0.7793
S ×2 at 0.2577 0.0000 0.7838
Volume 138.2 Å³ per formula unit, formation energy -12.37 eV per formula unit